# Crystal structure (calculated, from a machine-learned potential, ±0.03 eV/atom)

Zn2InI4
Space group P-1 (No. 2), 14 atoms in the conventional cell
Cell: a = 7.516 Å, b = 7.550 Å, c = 9.972 Å, α = 74.47 °, β = 76.53 °, γ = 65.20 °
Zn ×2 at 0.7163 0.8061 0.2796; neighbours 4 I at 2.58–2.64 Å
Zn ×2 at 0.2249 0.8789 0.1397; neighbours 3 I at 2.71–2.79 Å
In ×2 at 0.9353 0.2018 0.2470; neighbours 6 I at 3.35–3.67 Å
I ×2 at 0.0528 0.6185 0.1339; neighbours 2 Zn at 2.63–2.79 Å, 2 In at 3.45–3.67 Å
I ×2 at 0.5554 0.1563 0.1201; neighbours 2 Zn at 2.64–2.74 Å, 1 In at 3.55 Å
I ×2 at 0.1992 0.1340 0.5039; neighbours 1 Zn at 2.58 Å, 2 In at 3.35–3.40 Å
I ×2 at 0.5019 0.6025 0.2995; neighbours 2 Zn at 2.60–2.71 Å, 1 In at 3.44 Å
Volume 245.1 Å³ per formula unit, formation energy -0.469 eV/atom